# Relaxed crystal structures (computed, ±3 kJ/mol per atom)

### CuFe2S3
Space group P1 (No. 1), 24 atoms in the conventional cell
Cell: a = 6.055 Å, b = 6.063 Å, c = 11.423 Å, α = 90.00 °, β = 90.43 °, γ = 119.78 °
Fe ×1 at 0.6720 0.0043 0.6333; neighbours 6 S at 2.39–2.55 Å
Fe ×1 at 0.0045 0.6679 0.6333; neighbours 6 S at 2.39–2.54 Å
Fe ×1 at 0.3327 0.3327 0.3805; neighbours 6 S at 2.44–2.50 Å
Fe ×1 at 0.9999 0.6662 0.3753; neighbours 6 S at 2.45–2.48 Å
Fe ×1 at 0.6666 0.9994 0.3753; neighbours 6 S at 2.45–2.48 Å
Fe ×1 at 0.3285 0.3305 0.1180; neighbours 6 S at 2.40–2.52 Å
Fe ×1 at 0.9949 0.6637 0.1195; neighbours 6 S at 2.42–2.52 Å
Fe ×1 at 0.6611 0.9965 0.1195; neighbours 6 S at 2.42–2.52 Å
Cu ×1 at 0.3376 0.3358 0.8679; neighbours 6 S at 2.45–2.59 Å
Cu ×1 at 0.6666 0.9998 0.8755; neighbours 6 S at 2.46–2.53 Å
Cu ×1 at 0.0008 0.6692 0.8754; neighbours 6 S at 2.46–2.54 Å
Cu ×1 at 0.3373 0.3365 0.6333; neighbours 6 S at 2.42–2.57 Å
S ×1 at 0.6767 0.6745 0.7462; neighbours 2 Fe at 2.39 Å, 4 Cu at 2.42–2.49 Å
S ×1 at 0.3384 0.9983 0.7464; neighbours 2 Fe at 2.39 Å, 4 Cu at 2.43–2.52 Å
S ×1 at 1.0000 0.3362 0.7478; neighbours 2 Fe at 2.39 Å, 4 Cu at 2.43–2.51 Å
S ×1 at 0.6616 0.6626 0.2505; neighbours 6 Fe at 2.48–2.52 Å
S ×1 at 0.9994 0.3315 0.2501; neighbours 6 Fe at 2.48–2.52 Å
S ×1 at 0.3305 0.0003 0.2504; neighbours 6 Fe at 2.48–2.52 Å
S ×1 at 0.9956 0.9978 0.0032; neighbours 3 Fe at 2.40–2.43 Å, 3 Cu at 2.46–2.59 Å
S ×1 at 0.9987 0.9974 0.4977; neighbours 5 Fe at 2.44–2.54 Å, 1 Cu at 2.57 Å
S ×1 at 0.3282 0.6627 0.0028; neighbours 3 Fe at 2.41–2.43 Å, 3 Cu at 2.47–2.53 Å
S ×1 at 0.3356 0.6712 0.4977; neighbours 5 Fe at 2.44–2.55 Å, 1 Cu at 2.56 Å
S ×1 at 0.6729 0.3343 0.4973; neighbours 5 Fe at 2.44–2.54 Å, 1 Cu at 2.57 Å
S ×1 at 0.6600 0.3304 0.0030; neighbours 3 Fe at 2.41–2.43 Å, 3 Cu at 2.49–2.54 Å
Volume 91.0 Å³ per formula unit, formation energy -222 kJ/mol

---

### Pb3Cl4O2F
Space group P1 (No. 1), 20 atoms in the conventional cell
Cell: a = 6.984 Å, b = 7.965 Å, c = 8.854 Å, α = 105.66 °, β = 105.85 °, γ = 92.19 °
Pb ×1 at 0.3779 0.1870 0.3764; neighbours 1 F at 2.55 Å, 6 Cl at 2.69–3.23 Å
Pb ×1 at 0.6253 0.7685 0.6196; neighbours 1 F at 2.50 Å, 6 Cl at 2.70–3.29 Å, 1 O at 3.06 Å
Pb ×1 at 0.2800 0.3488 0.9499; neighbours 3 O at 2.07–2.25 Å, 1 F at 2.33 Å, 3 Cl at 2.52–3.37 Å
Pb ×1 at 0.7043 0.6314 0.0783; neighbours 2 O at 2.26–2.32 Å, 1 F at 2.80 Å, 5 Cl at 3.02–3.40 Å
Pb ×1 at 0.2217 0.8094 0.8840; neighbours 1 O at 2.20 Å, 2 F at 2.60–2.73 Å, 5 Cl at 2.88–3.48 Å
Pb ×1 at 0.7422 0.1571 0.0908; neighbours 1 O at 2.25 Å, 2 F at 2.38–2.46 Å, 5 Cl at 3.06–3.23 Å
Cl ×1 at 0.1243 0.4338 0.1811; neighbours 4 Pb at 2.52–3.40 Å
Cl ×1 at 0.8637 0.5667 0.7856; neighbours 3 Pb at 2.77–3.02 Å
Cl ×1 at 0.6688 0.4849 0.3519; neighbours 4 Pb at 2.89–3.16 Å
Cl ×1 at 0.3064 0.5542 0.6030; neighbours 3 Pb at 2.70–3.21 Å
Cl ×1 at 0.0960 0.9202 0.1796; neighbours 4 Pb at 2.69–3.26 Å
Cl ×1 at 0.9451 0.1239 0.8204; neighbours 4 Pb at 2.66–3.30 Å
Cl ×1 at 0.6633 0.9710 0.3533; neighbours 4 Pb at 2.70–3.25 Å
Cl ×1 at 0.3283 0.0352 0.6255; neighbours 4 Pb at 2.88–3.48 Å
O ×1 at 0.5776 0.3370 0.9576; neighbours 3 Pb at 2.07–2.32 Å
O ×1 at 0.3656 0.6172 0.0009; neighbours 3 Pb at 2.09–2.26 Å
O ×1 at 0.9816 0.7556 0.4801; neighbours 1 Pb at 3.06 Å
O ×1 at 0.1443 0.2831 0.6758; neighbours 1 Pb at 2.25 Å
F ×1 at 0.5974 0.8768 0.9047; neighbours 4 Pb at 2.38–2.80 Å
F ×1 at 0.3861 0.1381 0.0818; neighbours 4 Pb at 2.33–2.73 Å
Volume 226.5 Å³ per formula unit, formation energy -869 kJ/mol